Lowest-energy products of mixtures of solids, 0 K (computed)

2 CuO + Ce -> 2 Cu + CeO2   -793 ± 10 kJ/mol
2 Pr2O3 + Nb2O5 -> Pr3NbO7 + PrNbO4   -263 ± 30 kJ/mol

---

Reaction energies between solids at 0 K

2 CuO + Ag2O ⟶ Ag2Cu2O3   0 ± 3 kcal/mol
ZnO + 3 MnO2 ⟶ ZnMn3O7   1 ± 4 kcal/mol
GeS2 + 2 Li2S ⟶ Li4GeS4   -15 ± 5 kcal/mol
HfF4 + DyF3 ⟶ DyHfF7   2 ± 1.5 kcal/mol
2 Na2S + Ga2S3 ⟶ Na4Ga2S5   -34 ± 6 kcal/mol
Tl2Te + Tb2Te3 ⟶ 2 TbTlTe2   -12 ± 6 kcal/mol
CO2 + Tl2O ⟶ Tl2CO3   -23 ± 2 kcal/mol
Ca3N2 + 7 Ge3N4 ⟶ 3 CaGe7N10   23 ± 30 kcal/mol

---

Polymorphs of CuO (±0.3 kcal/mol)

a) I4/mmm, 20.0 Å³ per formula unit, energy above the lowest 3.8 kcal/mol; a = 2.764 Å, c = 5.239 Å
   Cu (0.500, 0.500, 0.500): 4 O at 1.95 Å
   O (0.500, 0.500, 0.000): 4 Cu at 1.95 Å

b) Pm-3m, 19.6 Å³ per formula unit, energy above the lowest 20.7 kcal/mol; a = 3.887 Å
   Cu (0.500, 0.000, 0.500): 4 O at 1.94 Å
   O (0.000, 0.500, 0.000): 4 Cu at 1.94 Å

c) Cccm, 21.4 Å³ per formula unit, energy above the lowest 0.0 kcal/mol; a = 4.044 Å, b = 4.101 Å, c = 5.150 Å
   Cu (0.750, 0.750, 0.500): 4 O at 1.93 Å
   O (0.500, 0.500, 0.250): 4 Cu at 1.93 Å

d) Cccm, 21.2 Å³ per formula unit, energy above the lowest 0.0 kcal/mol; a = 3.748 Å, b = 4.378 Å, c = 5.158 Å
   Cu (0.250, 0.250, 0.000): 4 O at 1.93 Å
   O (0.500, 0.000, 0.250): 4 Cu at 1.93 Å

e) C2/c, 20.9 Å³ per formula unit, energy above the lowest 0.0 kcal/mol; a = 4.449 Å, b = 3.666 Å, c = 5.148 Å, β = 94.3 °
   Cu (0.750, 0.750, 0.000): 4 O at 1.94 Å
   O (0.000, 0.468, 0.250): 4 Cu at 1.94 Å

f) Cmcm, 20.2 Å³ per formula unit, energy above the lowest 3.8 kcal/mol; a = 3.889 Å, b = 5.321 Å, c = 3.912 Å
   Cu (0.000, 0.228, 0.750): 4 O at 1.95 Å
   O (0.000, 0.238, 0.250): 4 Cu at 1.95 Å

g) P4_2/nmc, 24.9 Å³ per formula unit, energy above the lowest 15.2 kcal/mol; a = 5.638 Å, c = 12.521 Å; origin choice 2
   Cu (0.494, 0.250, 0.505): 2 O at 1.83 Å
   Cu (0.497, 0.250, 0.846): 5 O at 1.85–2.45 Å
   O (0.535, 0.750, 0.641): 3 Cu at 1.83–1.85 Å
   O (0.534, 0.250, 0.650): 4 Cu at 1.84–2.45 Å

h) P2_1/c, 20.3 Å³ per formula unit, energy above the lowest 1.5 kcal/mol; a = 2.899 Å, b = 10.450 Å, c = 5.363 Å, β = 93.0 °
   Cu (0.069, 0.870, 0.913): 4 O at 1.93–1.95 Å
   Cu (0.605, 0.881, 0.406): 4 O at 1.94–1.95 Å
   O (0.124, 0.705, 0.083): 4 Cu at 1.95 Å
   O (0.915, 0.037, 0.775): 4 Cu at 1.93–1.95 Å

---

Average voltages against Ca, lowest structures at 0 K

composition without Ca: CuO2, CuO2, CuO2, Cu2NdO4, Cu3V4O12
step: CaCu2O4 to Ca4Cu5O10, Ca4Cu5O10 to Ca5Cu6O12, Ca5Cu6O12 to CaCuO2, Cu2NdO4 to CaCu4Nd2O8, Cu3V4O12 to CaCu3V4O12
Ca per unit of it: 0.5 to 0.8, 0.8 to 0.83, 0.83 to 1, 0 to 0.5, 0 to 1
voltage against Ca metal (V): 3.10, 3.07, 2.69, 2.57, 3.45
± (V): 0.13, 0.4, 0.14, 0.13, 0.14

---

Bond lengths by coordination number

Cu(IV)–O: neighbours 4; average length, median 1.83 Å; average length, middle 80% 1.82–1.97 Å; crystals 5; example Ba2CuP2O9. Cu(IV)–O: neighbours 6; average length, median 1.93 Å; average length, middle 80% 1.88–1.98 Å; crystals 7; example Ba3SrCu4O12.

---

Reaction energies between solids at 0 K

CuO + 9 MgO → Mg9CuO10   40 ± 30 kJ/mol
NaF + HoF3 → NaHoF4   -12 ± 4 kJ/mol

---

Lowest-energy products of mixtures of solids, 0 K

CuO + Sr -> Cu + SrO
Formation energies (kJ/mol): CuO -155; Sr 0; Cu 0; SrO -593.
ΔE = 1×(0) + 1×(-593) − 1×(-155) − 1×(0) = -438 ± 6 kJ/mol

BaCl2 + Tl: no products of lower energy found

HBr + MgBr2: no products of lower energy found

Lu2Te3 + Er2Te3: no products of lower energy found

---

Bond lengths by coordination number

- Cu(I)–O: neighbours 2, average length, median 1.84 Å, average length, middle 80% 1.80–1.89 Å, crystals 69, example Na2LiCuP2O7
- Cu(I)–O: neighbours 3, average length, median 2.07 Å, average length, middle 80% 1.98–2.13 Å, crystals 8, example Li3Sr3Cu3P4O16
- Cu(I)–O: neighbours 4, average length, median 2.11 Å, average length, middle 80% 2.07–2.16 Å, crystals 58, example Li2CuPO4
- Cu(I)–O: neighbours 6, average length, median 2.21 Å, average length, middle 80% 2.15–2.21 Å, crystals 5, example Mg6CuAlO8